Relaxed crystal structure (computed, from a machine-learned potential, ±0.03 eV per atom)

Sr6Ca2Co5Cu3O20
Space group P1 (No. 1), 144 atoms in the conventional cell
Cell: a = 10.604 Å, b = 10.689 Å, c = 17.518 Å, α = 107.56 °, β = 107.30 °, γ = 90.37 °
Sr: neighbours 9 to 10 O at 2.34–3.38 Å
Ca: neighbours 8 to 9 O at 2.26–3.12 Å
Co: neighbours 4 to 6 O at 1.79–2.43 Å
Cu: neighbours 3 to 5 O at 1.80–2.17 Å
O: neighbours 0 to 2 Co at 1.79–2.43 Å, 0 to 4 Sr at 2.34–3.38 Å, 0 to 4 Ca at 2.26–3.12 Å, 0 to 2 Cu at 1.80–2.17 Å
Volume 449.3 Å³ per formula unit, formation energy -70.84 eV per formula unit

* * *

Relaxed crystal structures (±3 kJ/mol per atom)

### Sr2Ca2Co3CuO10
Space group P1 (No. 1), 144 atoms in the conventional cell
Cell: a = 10.642 Å, b = 10.834 Å, c = 17.220 Å, α = 108.01 °, β = 107.81 °, γ = 90.72 °
Sr: neighbours 9 O at 2.36–3.23 Å
Ca: neighbours 8 to 9 O at 2.25–3.13 Å
Co: neighbours 4 to 6 O at 1.79–2.39 Å
Cu: neighbours 4 O at 1.86–2.10 Å
O: neighbours 0 to 2 Co at 1.79–2.39 Å, 0 to 4 Ca at 2.25–3.13 Å, 0 to 4 Sr at 2.36–3.23 Å, 0 to 2 Cu at 1.86–2.10 Å
Volume 223.1 Å³ per formula unit, formation energy -3494 kJ/mol

---

### Sr3CaCo3CuO10
Space group P1 (No. 1), 144 atoms in the conventional cell
Cell: a = 10.717 Å, b = 10.859 Å, c = 17.481 Å, α = 71.93 °, β = 72.15 °, γ = 89.98 °
Sr: neighbours 9 O at 2.36–3.12 Å
Ca: neighbours 8 to 9 O at 2.25–3.15 Å
Co: neighbours 4 to 6 O at 1.79–2.55 Å
Cu: neighbours 4 O at 1.86–2.06 Å
O: neighbours 0 to 2 Co at 1.79–2.55 Å, 0 to 4 Sr at 2.36–3.12 Å, 0 to 4 Ca at 2.25–3.15 Å, 0 to 2 Cu at 1.86–2.06 Å
Volume 228.8 Å³ per formula unit, formation energy -3487 kJ/mol

---

### Sr6Ca2Co7CuO24
Space group P1 (No. 1), 40 atoms in the conventional cell
Cell: a = 7.527 Å, b = 7.614 Å, c = 7.697 Å, α = 90.06 °, β = 90.02 °, γ = 90.17 °
Sr ×1 at 0.2469 0.7490 0.7525
Sr ×1 at 0.2401 0.7465 0.2500
Sr ×1 at 0.2496 0.2495 0.2490
Sr ×1 at 0.7459 0.7504 0.7519
Sr ×1 at 0.7457 0.7504 0.2496
Sr ×1 at 0.7563 0.2508 0.7492
Ca ×1 at 0.2661 0.2529 0.7500
Ca ×1 at 0.7531 0.2543 0.2453
Co ×1 at 0.9993 0.0010 0.5007
Co ×1 at 1.0000 0.4957 0.9990
Co ×1 at 0.9994 0.4962 0.5006
Co ×1 at 0.5000 0.0021 0.0009
Co ×1 at 0.5001 0.0017 0.4989
Co ×1 at 0.5006 0.4990 0.0004
Co ×1 at 0.5008 0.4988 0.4998
Cu ×1 at 1.0000 0.0015 0.9982
O ×1 at 0.2624 0.0036 0.0130
O ×1 at 0.2638 0.0077 0.4865
O ×1 at 0.2368 0.4952 0.0169
O ×1 at 0.2376 0.4889 0.4830
O ×1 at 0.7379 0.9990 0.9874
O ×1 at 0.7378 0.9929 0.5145
O ×1 at 0.7625 0.5006 0.9808
O ×1 at 0.7608 0.5078 0.5212
O ×1 at 0.0011 0.7518 0.9748
O ×1 at 0.0072 0.7484 0.5296
O ×1 at 0.9871 0.2475 0.0358
O ×1 at 0.9778 0.2520 0.4608
O ×1 at 0.4970 0.7350 0.0156
O ×1 at 0.4923 0.7341 0.4842
O ×1 at 0.4982 0.2644 0.9823
O ×1 at 0.5032 0.2648 0.5174
O ×1 at 0.0224 0.0348 0.7284
O ×1 at 0.9920 0.9794 0.2712
O ×1 at 0.0269 0.4572 0.7499
O ×1 at 0.9806 0.5275 0.2503
O ×1 at 0.4840 0.9908 0.7503
O ×1 at 0.5215 0.0270 0.2500
O ×1 at 0.4776 0.5122 0.7503
O ×1 at 0.5278 0.4771 0.2498
Volume 441.2 Å³ per formula unit, formation energy -7103 kJ/mol

---

### Sr4Ca4Co7CuO24
Space group P1 (No. 1), 40 atoms in the conventional cell
Cell: a = 7.528 Å, b = 7.563 Å, c = 7.588 Å, α = 90.06 °, β = 90.00 °, γ = 90.02 °
Sr ×1 at 0.2384 0.7503 0.2442
Sr ×1 at 0.7400 0.7462 0.2475
Sr ×1 at 0.7430 0.2453 0.2509
Sr ×1 at 0.2587 0.2520 0.7521
Ca ×1 at 0.2705 0.7558 0.7474
Ca ×1 at 0.7592 0.7527 0.7527
Ca ×1 at 0.2399 0.2505 0.2486
Ca ×1 at 0.7657 0.2500 0.7615
Co ×1 at 0.4999 0.0017 0.9987
Co ×1 at 0.0006 0.0002 0.5022
Co ×1 at 0.5011 0.0021 0.5028
Co ×1 at 0.9996 0.5009 0.9967
Co ×1 at 0.4992 0.4996 0.9975
Co ×1 at 0.0005 0.5004 0.5024
Co ×1 at 0.4999 0.4991 0.5040
Cu ×1 at 0.0019 0.9993 0.9990
O ×1 at 0.9719 0.7423 0.0091
O ×1 at 0.5306 0.7495 0.9578
O ×1 at 0.9820 0.7363 0.4926
O ×1 at 0.5266 0.7515 0.5465
O ×1 at 0.0249 0.2573 0.9889
O ×1 at 0.4625 0.2491 0.0380
O ×1 at 0.0146 0.2634 0.5119
O ×1 at 0.4667 0.2491 0.4590
O ×1 at 0.0152 0.0132 0.2661
O ×1 at 0.4892 0.9642 0.2484
O ×1 at 0.9843 0.9896 0.7355
O ×1 at 0.5199 0.0481 0.7502
O ×1 at 0.0318 0.4856 0.2468
O ×1 at 0.4765 0.5280 0.2359
O ×1 at 0.9572 0.5074 0.7529
O ×1 at 0.5298 0.4591 0.7625
O ×1 at 0.2606 0.9704 0.9765
O ×1 at 0.7406 0.0251 0.0054
O ×1 at 0.2615 0.9754 0.5191
O ×1 at 0.7394 0.0190 0.4916
O ×1 at 0.2497 0.5335 0.9602
O ×1 at 0.7488 0.4717 0.0264
O ×1 at 0.2647 0.5238 0.5286
O ×1 at 0.7328 0.4814 0.4818
Volume 432.0 Å³ per formula unit, formation energy -7094 kJ/mol